Crystal structures (computed, from a machine-learned potential, ±3 kJ/mol per atom)

### LiBaCoF6
Space group P2_1/c (No. 14), 36 atoms in the conventional cell
Cell: a = 5.498 Å, b = 10.177 Å, c = 8.314 Å, β = 91.32 °
Ba ×4 at 0.8134 0.8007 0.4945; neighbours 12 F at 2.63–3.26 Å
Li ×4 at 0.7360 0.4202 0.6953; neighbours 5 F at 1.87–2.26 Å
Co ×4 at 0.2776 0.5800 0.7308; neighbours 6 F at 1.83–1.98 Å
F ×4 at 0.0162 0.0011 0.6832; neighbours 1 Li at 1.87 Å, 1 Co at 1.95 Å, 2 Ba at 2.68–2.79 Å
F ×4 at 0.6065 0.8690 0.1858; neighbours 1 Co at 1.93 Å, 1 Li at 2.26 Å, 2 Ba at 2.63–2.87 Å
F ×4 at 0.6063 0.6007 0.2861; neighbours 1 Li at 1.90 Å, 1 Co at 1.95 Å, 2 Ba at 2.88 Å
F ×4 at 0.8822 0.2466 0.2501; neighbours 1 Li at 1.93 Å, 1 Co at 1.98 Å, 2 Ba at 2.72 Å
F ×4 at 0.3598 0.6028 0.9475; neighbours 1 Co at 1.86 Å, 3 Ba at 2.70–3.26 Å
F ×4 at 0.1747 0.9077 0.0202; neighbours 1 Co at 1.83 Å, 1 Li at 1.87 Å, 1 Ba at 2.91 Å
Volume 116.3 Å³ per formula unit, formation energy -2665 kJ/mol

### Na5LiBaCo5F18
Space group P1 (No. 1), 60 atoms in the conventional cell
Cell: a = 6.772 Å, b = 6.813 Å, c = 17.093 Å, α = 97.50 °, β = 97.65 °, γ = 109.54 °
Ba ×1 at 0.0007 0.9983 0.0027; neighbours 12 F at 2.73–2.83 Å
Ba ×1 at 0.3331 0.3322 0.6635; neighbours 12 F at 2.70–2.82 Å
Na ×1 at 0.1520 0.1865 0.3415; neighbours 6 F at 2.25–2.66 Å
Na ×1 at 0.7854 0.3392 0.1442; neighbours 7 F at 2.24–2.90 Å
Na ×1 at 0.3880 0.8877 0.1657; neighbours 6 F at 2.28–2.47 Å
Na ×1 at 0.8120 0.8800 0.6824; neighbours 7 F at 2.27–2.93 Å
Na ×1 at 0.6430 0.6952 0.3385; neighbours 9 F at 2.49–2.87 Å
Na ×1 at 0.5351 0.9916 0.5165; neighbours 6 F at 2.23–2.56 Å
Na ×1 at 0.4789 0.5491 0.0191; neighbours 7 F at 2.27–2.89 Å
Na ×1 at 0.9388 0.4448 0.5019; neighbours 6 F at 2.27–2.51 Å
Na ×1 at 0.1236 0.6702 0.8152; neighbours 6 F at 2.25–2.61 Å
Na ×1 at 0.6109 0.1156 0.8382; neighbours 6 F at 2.25–2.59 Å
Li ×1 at 0.8336 0.3441 0.6680; neighbours 6 F at 2.00–2.15 Å
Li ×1 at 0.4939 0.0002 0.9965; neighbours 6 F at 2.01–2.15 Å
Co ×1 at 0.6619 0.1685 0.3325; neighbours 6 F at 2.00–2.04 Å
Co ×1 at 0.3325 0.3384 0.1712; neighbours 6 F at 1.98–2.06 Å
Co ×1 at 0.1633 0.1729 0.8344; neighbours 6 F at 1.99–2.08 Å
Co ×1 at 0.3218 0.8285 0.6634; neighbours 6 F at 1.97–2.06 Å
Co ×1 at 0.8355 0.8313 0.1727; neighbours 6 F at 1.99–2.08 Å
Co ×1 at 0.9944 0.9899 0.4958; neighbours 6 F at 1.99–2.08 Å
Co ×1 at 0.1606 0.6665 0.3327; neighbours 6 F at 2.02–2.06 Å
Co ×1 at 0.4978 0.5011 0.4954; neighbours 6 F at 2.01–2.07 Å
Co ×1 at 0.6601 0.6607 0.8350; neighbours 6 F at 1.98–2.07 Å
Co ×1 at 0.9953 0.4978 0.9999; neighbours 6 F at 1.99–2.05 Å
F ×1 at 0.2547 0.7643 0.0315; neighbours 1 Co at 2.01 Å, 1 Li at 2.08 Å, 2 Na at 2.29–2.45 Å, 1 Ba at 2.75 Å
F ×1 at 0.9461 0.6505 0.2354; neighbours 2 Co at 1.99–2.02 Å, 1 Na at 2.29 Å
F ×1 at 0.5321 0.6299 0.1664; neighbours 2 Co at 2.01–2.03 Å, 3 Na at 2.28–2.87 Å
F ×1 at 0.0938 0.3838 0.0975; neighbours 2 Co at 2.05 Å, 1 Na at 2.27 Å, 1 Ba at 2.73 Å
F ×1 at 0.8348 0.6378 0.0676; neighbours 2 Co at 2.04–2.08 Å, 2 Na at 2.29–2.51 Å, 1 Ba at 2.78 Å
F ×1 at 0.9411 0.4209 0.3664; neighbours 2 Co at 2.04 Å, 2 Na at 2.30–2.51 Å
F ×1 at 0.2628 0.4504 0.2728; neighbours 2 Co at 1.98–2.04 Å, 2 Na at 2.25–2.56 Å
F ×1 at 0.6260 0.3422 0.5667; neighbours 1 Co at 2.02 Å, 1 Li at 2.08 Å, 2 Na at 2.27–2.46 Å, 1 Ba at 2.74 Å
F ×1 at 0.2005 0.2974 0.5003; neighbours 2 Co at 2.05–2.08 Å, 2 Na at 2.31–2.66 Å, 1 Ba at 2.77 Å
F ×1 at 0.4189 0.2271 0.0694; neighbours 1 Co at 2.04 Å, 1 Li at 2.10 Å, 2 Na at 2.39–2.45 Å, 1 Ba at 2.73 Å
F ×1 at 0.7626 0.0655 0.4321; neighbours 2 Co at 2.04 Å, 3 Na at 2.23–2.61 Å
F ×1 at 0.8147 0.0047 0.2730; neighbours 2 Co at 2.00–2.03 Å, 2 Na at 2.27–2.53 Å
F ×1 at 0.5633 0.2567 0.2309; neighbours 2 Co at 2.01 Å, 2 Na at 2.24–2.43 Å
F ×1 at 0.5062 0.3175 0.3949; neighbours 2 Co at 2.00 Å, 2 Na at 2.27–2.77 Å
F ×1 at 0.5834 0.0932 0.6959; neighbours 1 Co at 2.01 Å, 1 Li at 2.12 Å, 2 Na at 2.40–2.46 Å, 1 Ba at 2.77 Å
F ×1 at 0.9062 0.1040 0.5953; neighbours 1 Co at 2.02 Å, 1 Li at 2.15 Å, 2 Na at 2.27–2.50 Å, 1 Ba at 2.79 Å
F ×1 at 0.1281 0.0336 0.1658; neighbours 2 Co at 2.03–2.06 Å, 1 Na at 2.29 Å, 1 Ba at 2.76 Å
F ×1 at 0.2879 0.0020 0.8984; neighbours 1 Co at 2.00 Å, 1 Li at 2.04 Å, 2 Na at 2.33–2.47 Å, 1 Ba at 2.80 Å
F ×1 at 0.7025 0.9839 0.1000; neighbours 1 Co at 2.03 Å, 1 Li at 2.15 Å, 3 Na at 2.29–2.89 Å, 1 Ba at 2.77 Å
F ×1 at 0.0759 0.8897 0.3947; neighbours 2 Co at 1.99–2.02 Å, 2 Na at 2.26–2.76 Å
F ×1 at 0.8645 0.9653 0.8358; neighbours 2 Co at 2.05–2.07 Å, 2 Na at 2.28–2.56 Å, 1 Ba at 2.83 Å
F ×1 at 0.4287 0.7264 0.7635; neighbours 2 Co at 2.06 Å, 2 Na at 2.29–2.59 Å, 1 Ba at 2.81 Å
F ×1 at 0.4014 0.8953 0.3004; neighbours 2 Co at 2.04 Å, 2 Na at 2.28–2.53 Å
F ×1 at 0.4935 0.6951 0.5983; neighbours 2 Co at 2.05–2.07 Å, 2 Na at 2.28–2.56 Å, 1 Ba at 2.79 Å
F ×1 at 0.1656 0.9718 0.7321; neighbours 2 Co at 2.04–2.08 Å, 2 Na at 2.27–2.61 Å, 1 Ba at 2.82 Å
F ×1 at 0.2359 0.9480 0.5678; neighbours 2 Co at 2.02 Å, 1 Na at 2.26 Å, 1 Ba at 2.72 Å
F ×1 at 0.5822 0.7778 0.9335; neighbours 1 Co at 1.98 Å, 1 Li at 2.04 Å, 1 Na at 2.28 Å, 1 Ba at 2.74 Å
F ×1 at 0.7910 0.6950 0.4891; neighbours 2 Co at 2.00 Å, 2 Na at 2.27–2.64 Å
F ×1 at 0.3820 0.6759 0.4293; neighbours 2 Co at 2.01–2.06 Å, 2 Na at 2.28–2.49 Å
F ×1 at 0.7552 0.5690 0.7345; neighbours 1 Co at 2.01 Å, 1 Li at 2.04 Å, 2 Na at 2.34–2.51 Å, 1 Ba at 2.78 Å
F ×1 at 0.0779 0.5572 0.6357; neighbours 1 Co at 1.97 Å, 1 Li at 2.00 Å, 1 Na at 2.28 Å, 1 Ba at 2.70 Å
F ×1 at 0.1617 0.3550 0.9371; neighbours 2 Co at 2.02–2.04 Å, 1 Na at 2.27 Å, 1 Ba at 2.76 Å
F ×1 at 0.9022 0.6136 0.9036; neighbours 2 Co at 2.03 Å, 1 Na at 2.25 Å, 1 Ba at 2.75 Å
F ×1 at 0.4594 0.3599 0.8249; neighbours 2 Co at 2.01 Å, 1 Na at 2.25 Å, 1 Ba at 2.74 Å
F ×1 at 0.0406 0.3234 0.7608; neighbours 1 Co at 1.99 Å, 1 Li at 2.02 Å, 2 Na at 2.27–2.93 Å, 1 Ba at 2.74 Å
F ×1 at 0.7455 0.2260 0.9719; neighbours 1 Co at 1.99 Å, 1 Li at 2.01 Å, 2 Na at 2.27–2.90 Å, 1 Ba at 2.73 Å
Volume 361.8 Å³ per formula unit, formation energy -8109 kJ/mol

### BaMgCoF7
Space group P2_1/c (No. 14), 40 atoms in the conventional cell
Cell: a = 5.525 Å, b = 9.747 Å, c = 9.416 Å, β = 93.10 °
Ba ×4 at 0.7343 0.3157 0.4998; neighbours 12 F at 2.59–3.13 Å
Mg ×4 at 0.3026 0.3957 0.1894; neighbours 6 F at 1.88–2.06 Å
Co ×4 at 0.8060 0.6106 0.1892; neighbours 6 F at 1.82–1.99 Å
F ×4 at 0.8840 0.4462 0.8751; neighbours 1 Co at 1.93 Å, 1 Mg at 1.93 Å, 1 Ba at 2.95 Å
F ×4 at 0.6257 0.0486 0.6293; neighbours 1 Co at 1.91 Å, 1 Mg at 1.98 Å, 1 Ba at 2.95 Å
F ×4 at 0.5268 0.7154 0.2503; neighbours 1 Co at 1.96 Å, 1 Mg at 2.06 Å, 2 Ba at 2.84–2.87 Å
F ×4 at 0.1155 0.4556 0.6339; neighbours 1 Co at 1.82 Å, 2 Ba at 2.71–2.76 Å
F ×4 at 0.7459 0.8104 0.5049; neighbours 1 Co at 1.91 Å, 1 Mg at 2.01 Å, 2 Ba at 2.92–3.13 Å
F ×4 at 0.9768 0.7824 0.2499; neighbours 1 Co at 1.99 Å, 1 Mg at 2.01 Å, 2 Ba at 2.93 Å
F ×4 at 0.6166 0.9597 0.1253; neighbours 1 Mg at 1.88 Å, 2 Ba at 2.59–2.62 Å
Volume 126.6 Å³ per formula unit, formation energy -3163 kJ/mol